# Crystal structures (calculated, machine-learned potential, ±0.03 eV/atom)

NiMoO4
Space group C2/m (No. 12), 48 atoms in the conventional cell
Cell: a = 9.551 Å, b = 8.713 Å, c = 7.661 Å, β = 114.33 °
Ni ×4 at 0.6837 0.0000 0.3426; neighbours 6 O at 1.99–2.09 Å
Ni ×4 at 0.5000 0.1845 0.0000; neighbours 6 O at 1.98–2.08 Å
Mo ×4 at 0.7167 0.0000 0.8620; neighbours 6 O at 1.72–2.28 Å
Mo ×4 at 0.5000 0.2158 0.5000; neighbours 6 O at 1.72–2.30 Å
O ×8 at 0.4971 0.8490 0.2603; neighbours 2 Mo at 1.91–2.28 Å, 2 Ni at 2.03–2.09 Å
O ×8 at 0.3435 0.3366 0.4218; neighbours 1 Mo at 1.72 Å, 1 Ni at 1.99 Å
O ×8 at 0.8376 0.8437 0.9205; neighbours 1 Mo at 1.72 Å, 1 Ni at 1.98 Å
O ×4 at 0.6515 0.0000 0.0638; neighbours 1 Mo at 1.89 Å, 3 Ni at 2.03–2.08 Å
O ×4 at 0.6513 0.0000 0.5865; neighbours 3 Mo at 1.94–2.30 Å, 1 Ni at 2.02 Å
Volume 72.6 Å³ per formula unit, formation energy -1.786 eV/atom

---

NiMoO3
Space group Pm-3m (No. 221), 5 atoms in the conventional cell
Cell: a = 3.844 Å
Ni ×1 at 0.5000 0.5000 0.5000
Mo ×1 at 0.0000 0.0000 0.0000; neighbours 6 O at 1.92 Å
O ×3 at 0.0000 0.0000 0.5000; neighbours 2 Mo at 1.92 Å
Volume 56.8 Å³ per formula unit, formation energy -1.196 eV/atom

---

# Crystal structures (±1.2 kcal/mol per atom)

ZnNiMoP2O9
Space group P2_1/c (No. 14), 56 atoms in the conventional cell
Cell: a = 6.248 Å, b = 13.921 Å, c = 9.344 Å, β = 127.37 °
Zn ×4; neighbours 4 O at 2.02–2.14 Å
Ni ×2; neighbours 6 O at 1.99–2.08 Å
Ni ×2; neighbours 6 O at 2.00–2.14 Å
Mo ×4; neighbours 6 O at 1.86–2.16 Å
P ×4; neighbours 4 O at 1.50–1.55 Å
P ×4; neighbours 4 O at 1.54–1.56 Å
O ×4; neighbours 1 P at 1.55 Å, 1 Ni at 2.08 Å, 1 Zn at 2.09 Å
O ×4; neighbours 1 P at 1.54 Å, 1 Zn at 2.14 Å, 1 Ni at 2.14 Å
O ×4; neighbours 1 P at 1.51 Å, 2 Ni at 1.99 Å
O ×4; neighbours 1 Mo at 1.86 Å, 2 Ni at 2.03–2.07 Å
O ×4; neighbours 1 P at 1.56 Å, 1 Zn at 2.02 Å, 1 Mo at 2.16 Å
O ×4; neighbours 1 P at 1.55 Å, 1 Zn at 2.11 Å, 1 Mo at 2.13 Å
O ×4; neighbours 1 P at 1.50 Å, 1 Mo at 1.99 Å
O ×4; neighbours 1 P at 1.54 Å, 1 Mo at 2.06 Å
O ×4; neighbours 1 P at 1.52 Å, 1 Mo at 1.94 Å
Volume 161.5 Å³ per formula unit, formation energy -675 kcal/mol

---

Ni3Mo2SeO11
Space group P-1 (No. 2), 34 atoms in the conventional cell
Cell: a = 6.423 Å, b = 6.424 Å, c = 9.980 Å, α = 73.91 °, β = 86.24 °, γ = 84.77 °
Ni ×2; neighbours 6 O at 1.99–2.08 Å
Ni ×2; neighbours 6 O at 1.97–2.11 Å
Ni ×2; neighbours 6 O at 1.97–2.14 Å
Mo ×2; neighbours 6 O at 1.73–2.26 Å
Mo ×2; neighbours 6 O at 1.72–2.27 Å
Se ×2; neighbours 3 O at 1.65–1.77 Å
O ×2; neighbours 1 Mo at 1.73 Å, 1 Ni at 1.99 Å
O ×2; neighbours 1 Mo at 1.89 Å, 3 Ni at 2.06–2.08 Å
O ×2; neighbours 1 Mo at 1.72 Å, 1 Ni at 1.97 Å
O ×2; neighbours 2 Mo at 1.92–2.26 Å, 2 Ni at 2.07 Å
O ×2; neighbours 1 Mo at 1.73 Å, 1 Ni at 1.99 Å
O ×2; neighbours 1 Se at 1.70 Å, 2 Ni at 2.00–2.08 Å
O ×2; neighbours 2 Mo at 1.92–2.27 Å, 2 Ni at 2.08 Å
O ×2; neighbours 3 Mo at 1.96–2.26 Å, 1 Ni at 2.01 Å
O ×2; neighbours 1 Mo at 1.72 Å, 1 Ni at 1.97 Å
O ×2; neighbours 1 Se at 1.77 Å, 3 Ni at 2.04–2.14 Å
O ×2; neighbours 1 Se at 1.65 Å, 1 Ni at 2.03 Å
Volume 196.8 Å³ per formula unit, formation energy -625 kcal/mol

---

Ni3Mo2TeO11
Space group C2/m (No. 12), 68 atoms in the conventional cell
Cell: a = 9.513 Å, b = 8.704 Å, c = 10.030 Å, β = 103.06 °
Ni ×8; neighbours 6 O at 2.00–2.13 Å
Ni ×4; neighbours 6 O at 2.00–2.08 Å
Te ×4; neighbours 3 O at 1.86–1.92 Å
Mo ×4; neighbours 6 O at 1.73–2.25 Å
Mo ×4; neighbours 6 O at 1.74–2.29 Å
O ×8; neighbours 1 Mo at 1.74 Å, 1 Ni at 2.00 Å
O ×8; neighbours 1 Te at 1.86 Å, 2 Ni at 2.02–2.04 Å
O ×8; neighbours 1 Mo at 1.73 Å, 1 Ni at 2.00 Å
O ×8; neighbours 2 Mo at 1.91–2.29 Å, 2 Ni at 2.08–2.13 Å
O ×4; neighbours 1 Te at 1.92 Å, 3 Ni at 2.05–2.07 Å
O ×4; neighbours 3 Mo at 1.98–2.25 Å, 1 Ni at 2.00 Å
O ×4; neighbours 1 Mo at 1.81 Å, 2 Ni at 2.03 Å
Volume 202.3 Å³ per formula unit, formation energy -640 kcal/mol

---

Ni3Mo6TeO42
Space group P1 (No. 1), 104 atoms in the conventional cell
Cell: a = 10.669 Å, b = 11.985 Å, c = 13.392 Å, α = 97.62 °, β = 97.23 °, γ = 108.32 °
Ni: neighbours 3 to 4 O at 1.60–1.91 Å
Te: neighbours 6 O at 1.90–1.99 Å
Mo: neighbours 6 O at 1.67–2.49 Å
O: neighbours 0 to 1 Te at 1.90–1.99 Å, 0 to 2 Mo at 1.67–2.49 Å, 0 to 1 O at 1.21–1.45 Å, 0 to 1 Ni at 1.60–1.91 Å
Volume 792.7 Å³ per formula unit, formation energy -964 kcal/mol

---

Mo17Ni15P12
Space group P-1 (No. 2), 44 atoms in the conventional cell
Cell: a = 6.975 Å, b = 7.004 Å, c = 13.197 Å, α = 79.09 °, β = 87.34 °, γ = 60.26 °
Ni ×2; neighbours 2 P at 2.21–2.23 Å, 5 Ni at 2.56–2.75 Å, 5 Mo at 2.60–3.01 Å
Ni ×2; neighbours 2 P at 2.20–2.25 Å, 5 Ni at 2.56–2.75 Å, 5 Mo at 2.61–2.97 Å
Ni ×2; neighbours 2 P at 2.22 Å, 6 Ni at 2.56–2.75 Å, 4 Mo at 2.64–2.74 Å
Ni ×2; neighbours 2 P at 2.19–2.27 Å, 6 Ni at 2.56–2.75 Å, 4 Mo at 2.66–2.75 Å
Ni ×2; neighbours 2 P at 2.24–2.26 Å, 4 Ni at 2.58–2.61 Å, 6 Mo at 2.66–2.96 Å
Ni ×2; neighbours 3 P at 2.18–2.20 Å, 3 Ni at 2.61–2.66 Å, 6 Mo at 2.66–2.78 Å
Ni ×2; neighbours 3 P at 2.19–2.20 Å, 3 Ni at 2.61–2.66 Å, 6 Mo at 2.67–2.77 Å
Ni ×1; neighbours 6 P at 2.50–2.62 Å, 8 Mo at 2.77–2.83 Å
Mo ×2; neighbours 4 P at 2.49–2.55 Å, 5 Ni at 2.60–2.74 Å, 7 Mo at 2.83–3.31 Å
Mo ×2; neighbours 4 P at 2.47–2.54 Å, 6 Ni at 2.62–2.77 Å, 6 Mo at 2.83–3.32 Å
Mo ×2; neighbours 4 P at 2.39–2.58 Å, 5 Ni at 2.66–2.96 Å, 7 Mo at 2.92–3.31 Å
Mo ×2; neighbours 4 P at 2.41–2.58 Å, 4 Ni at 2.64–2.89 Å, 8 Mo at 2.90–3.39 Å
Mo ×2; neighbours 4 P at 2.40–2.62 Å, 6 Ni at 2.66–3.01 Å, 6 Mo at 2.83–3.31 Å
Mo ×2; neighbours 4 P at 2.44–2.58 Å, 5 Ni at 2.66–2.97 Å, 7 Mo at 2.80–3.39 Å
Mo ×2; neighbours 4 P at 2.47–2.56 Å, 4 Ni at 2.61–2.72 Å, 8 Mo at 2.85–3.35 Å
Mo ×2; neighbours 4 P at 2.43–2.58 Å, 5 Ni at 2.62–2.81 Å, 7 Mo at 2.90–3.28 Å
Mo ×1; neighbours 6 P at 2.54–2.64 Å, 8 Mo at 2.81–2.91 Å
P ×2; neighbours 3 Ni at 2.18–2.24 Å, 6 Mo at 2.44–2.57 Å
P ×2; neighbours 4 Ni at 2.19–2.50 Å, 5 Mo at 2.40–2.58 Å
P ×2; neighbours 3 Ni at 2.18–2.23 Å, 6 Mo at 2.47–2.61 Å
P ×2; neighbours 4 Ni at 2.19–2.58 Å, 5 Mo at 2.43–2.62 Å
P ×2; neighbours 3 Ni at 2.20–2.62 Å, 6 Mo at 2.39–2.58 Å
P ×2; neighbours 2 Ni at 2.19 Å, 7 Mo at 2.41–2.64 Å
Volume 548.8 Å³ per formula unit, formation energy -487 kcal/mol

---

MoNiP
Space group P-62m (No. 189), 9 atoms in the conventional cell
Cell: a = 5.831 Å, c = 3.719 Å
Ni ×3; neighbours 4 P at 2.22–2.37 Å, 2 Ni at 2.54 Å, 6 Mo at 2.70–2.81 Å
Mo ×3; neighbours 5 P at 2.41–2.56 Å, 6 Ni at 2.70–2.81 Å, 6 Mo at 3.04–3.72 Å
P ×1; neighbours 6 Ni at 2.37 Å, 3 Mo at 2.41 Å
P ×2; neighbours 3 Ni at 2.22 Å, 6 Mo at 2.56 Å
Volume 36.5 Å³ per formula unit, formation energy -41 kcal/mol
Same arrangement of atoms: MgDyGa, MgYAl, LuAgPb, ScCuGe